Relaxed crystal structures (calculated, from a machine-learned potential, ±0.03 eV per atom)

Sn2S3O12
Space group P2_1/c (No. 14), 68 atoms in the conventional cell
Cell: a = 8.306 Å, b = 9.191 Å, c = 14.739 Å, β = 124.13 °
Sn ×4 at 0.8609 0.9622 0.1087; neighbours 6 O at 2.00–2.04 Å
Sn ×4 at 0.3752 0.0004 0.6227; neighbours 7 O at 2.30–2.92 Å
S ×4 at 0.1119 0.7213 0.5421; neighbours 4 O at 1.43–1.51 Å
S ×4 at 0.7833 0.6433 0.1816; neighbours 4 O at 1.43–1.51 Å
S ×4 at 0.4596 0.8645 0.8716; neighbours 4 O at 1.43–1.50 Å
O ×4 at 0.9982 0.1471 0.5028; neighbours 1 S at 1.43 Å, 2 Sn at 2.91–2.92 Å
O ×4 at 0.6388 0.0958 0.0718; neighbours 1 S at 1.50 Å, 1 Sn at 2.02 Å
O ×4 at 0.9230 0.3440 0.3766; neighbours 1 S at 1.51 Å, 1 Sn at 2.00 Å
O ×4 at 0.3206 0.3884 0.7673; neighbours 1 S at 1.46 Å, 1 Sn at 2.34 Å
O ×4 at 0.0463 0.6130 0.4527; neighbours 1 S at 1.49 Å, 1 Sn at 2.03 Å
O ×4 at 0.8271 0.8041 0.1942; neighbours 1 S at 1.51 Å, 1 Sn at 2.04 Å
O ×4 at 0.6771 0.6003 0.0687; neighbours 1 S at 1.43 Å, 1 Sn at 2.76 Å
O ×4 at 0.4080 0.9729 0.7878; neighbours 1 S at 1.45 Å, 1 Sn at 2.30 Å
O ×4 at 0.4093 0.7183 0.8314; neighbours 1 S at 1.43 Å, 1 Sn at 2.51 Å
O ×4 at 0.3208 0.7453 0.6010; neighbours 1 S at 1.46 Å, 1 Sn at 2.38 Å
O ×4 at 0.9774 0.5671 0.2446; neighbours 1 S at 1.51 Å, 1 Sn at 2.04 Å
O ×4 at 0.6741 0.8718 0.9581; neighbours 1 S at 1.50 Å, 1 Sn at 2.04 Å
Volume 232.8 Å³ per formula unit, formation energy -26.46 eV per formula unit

SrS2O10
Space group P3_2 (No. 145), 156 atoms in the conventional cell
Cell: a = 12.772 Å, c = 15.242 Å
Sr ×3 at 0.8286 0.3286 0.6641; neighbours 7 O at 2.50–3.23 Å
Sr ×3 at 0.8330 0.8321 0.6631; neighbours 10 O at 2.53–3.34 Å
Sr ×3 at 0.5056 0.6703 0.9983; neighbours 10 O at 2.49–3.33 Å
Sr ×3 at 0.6621 0.9955 0.3315; neighbours 6 O at 2.49–2.55 Å
S ×3 at 0.8792 0.7862 0.1856; neighbours 3 O at 1.45 Å, 1 S at 2.14 Å
S ×3 at 0.7930 0.8847 0.1436; neighbours 3 O at 1.45 Å, 1 S at 2.14 Å
S ×3 at 0.4273 0.3806 0.1432; neighbours 3 O at 1.45 Å, 1 S at 2.15 Å
S ×3 at 0.2419 0.2883 0.1847; neighbours 3 O at 1.45 Å, 1 S at 2.15 Å
S ×3 at 0.1205 0.4114 0.8083; neighbours 3 O at 1.45 Å, 1 S at 2.14 Å
S ×3 at 0.2144 0.5951 0.8529; neighbours 3 O at 1.45 Å, 1 S at 2.14 Å
S ×3 at 0.7162 0.4590 0.8540; neighbours 3 O at 1.45 Å, 1 S at 2.14 Å
S ×3 at 0.6195 0.5452 0.8083; neighbours 3 O at 1.45 Å, 1 S at 2.14 Å
O ×3 at 0.9805 0.8704 0.2388; neighbours 1 S at 1.45 Å, 1 Sr at 2.54 Å
O ×3 at 0.9149 0.7516 0.1053; neighbours 1 S at 1.45 Å, 1 Sr at 2.53 Å
O ×3 at 0.7851 0.6851 0.2338; neighbours 1 S at 1.45 Å, 1 Sr at 2.54 Å
O ×3 at 0.6976 0.8019 0.0857; neighbours 1 S at 1.45 Å, 1 Sr at 2.55 Å
O ×3 at 0.7501 0.9115 0.2237; neighbours 1 S at 1.45 Å, 1 Sr at 2.51 Å
O ×3 at 0.8882 0.9908 0.1006; neighbours 1 S at 1.45 Å, 1 Sr at 2.53 Å
O ×3 at 0.4374 0.2927 0.0893; neighbours 1 S at 1.45 Å, 1 Sr at 2.50 Å
O ×3 at 0.4975 0.4109 0.2233; neighbours 1 S at 1.45 Å, 1 Sr at 2.53 Å
O ×3 at 0.4419 0.4852 0.0957; neighbours 1 S at 1.45 Å, 1 Sr at 2.56 Å
O ×3 at 0.2308 0.3773 0.2364; neighbours 1 S at 1.45 Å, 1 Sr at 2.51 Å
O ×3 at 0.1730 0.2552 0.1039; neighbours 1 S at 1.45 Å, 1 Sr at 2.53 Å
O ×3 at 0.2282 0.1858 0.2345; neighbours 1 S at 1.45 Å, 1 Sr at 2.54 Å
O ×3 at 0.0877 0.3406 0.8883; neighbours 1 S at 1.45 Å, 1 Sr at 2.53 Å
O ×3 at 0.2078 0.3996 0.7548; neighbours 1 S at 1.45 Å, 1 Sr at 2.52 Å
O ×3 at 0.0182 0.4008 0.7598; neighbours 1 S at 1.45 Å, 1 Sr at 2.57 Å
O ×3 at 0.2475 0.6672 0.7737; neighbours 1 S at 1.45 Å, 1 Sr at 2.49 Å
O ×3 at 0.1251 0.6045 0.9056; neighbours 1 S at 1.45 Å, 1 Sr at 2.49 Å
O ×3 at 0.3170 0.6074 0.9018; neighbours 1 S at 1.45 Å, 1 Sr at 2.58 Å
O ×3 at 0.7467 0.4178 0.7746; neighbours 1 S at 1.45 Å, 1 Sr at 2.53 Å
O ×3 at 0.6309 0.3623 0.9101; neighbours 1 S at 1.45 Å, 1 Sr at 2.54 Å
O ×3 at 0.8197 0.5533 0.9001; neighbours 1 S at 1.45 Å, 1 Sr at 2.55 Å
O ×3 at 0.5820 0.5805 0.8872; neighbours 1 S at 1.45 Å, 1 Sr at 2.50 Å
O ×3 at 0.7057 0.6466 0.7562; neighbours 1 S at 1.45 Å, 1 Sr at 2.53 Å
O ×3 at 0.5204 0.4514 0.7585; neighbours 1 S at 1.45 Å, 1 Sr at 2.53 Å
O ×3 at 0.5477 0.6682 0.2419; neighbours 1 O at 1.20 Å
O ×3 at 0.1175 0.0190 0.6094; neighbours 1 O at 1.20 Å, 1 Sr at 3.30 Å
O ×3 at 0.1480 0.5467 0.6109; neighbours 1 O at 1.20 Å, 1 Sr at 3.33 Å
O ×3 at 0.9413 0.6562 0.7323; neighbours 1 O at 1.20 Å, 1 Sr at 3.34 Å
O ×3 at 0.4925 0.1183 0.2528; neighbours 1 O at 1.20 Å
O ×3 at 0.4331 0.1672 0.2595; neighbours 1 O at 1.20 Å, 1 Sr at 3.15 Å
O ×3 at 0.1769 0.5498 0.0767; neighbours 1 O at 1.20 Å
O ×3 at 0.6062 0.0017 0.0621; neighbours 1 O at 1.20 Å, 1 Sr at 3.23 Å
O ×3 at 0.6858 0.5675 0.0487; neighbours 1 O at 1.21 Å, 1 Sr at 3.26 Å
O ×3 at 0.2653 0.7686 0.3976; neighbours 1 O at 1.20 Å, 1 Sr at 3.23 Å
O ×3 at 0.7906 0.2918 0.4209; neighbours 1 O at 1.21 Å
O ×3 at 0.0693 0.6715 0.2655; neighbours 1 O at 1.20 Å, 1 Sr at 3.22 Å
O ×3 at 0.1061 0.9906 0.0657; neighbours 1 O at 1.20 Å, 1 Sr at 3.34 Å
O ×3 at 0.2132 0.0553 0.0759; neighbours 1 O at 1.20 Å
O ×3 at 0.2192 0.0454 0.5901; neighbours 1 O at 1.20 Å
O ×3 at 0.6568 0.0375 0.5839; neighbours 1 O at 1.20 Å
Volume 179.5 Å³ per formula unit, formation energy -17.96 eV per formula unit

Sr4SO3
Space group Pm-3m (No. 221), 8 atoms in the conventional cell
Cell: a = 5.427 Å
Sr ×1 at 0.0000 0.0000 0.0000; neighbours 6 O at 2.71 Å
Sr ×3 at 0.5000 0.5000 0.0000; neighbours 2 S at 2.71 Å, 4 O at 2.71 Å
S ×1 at 0.5000 0.5000 0.5000; neighbours 6 Sr at 2.71 Å
O ×3 at 0.5000 0.0000 0.0000; neighbours 6 Sr at 2.71 Å
Volume 159.8 Å³ per formula unit, formation energy -21.57 eV per formula unit

Relaxed crystal structures (±0.03 eV/atom)

### SrSO4
Space group Pnma (No. 62), 24 atoms in the conventional cell
Cell: a = 8.301 Å, b = 5.311 Å, c = 6.833 Å
Sr ×4 at 0.6832 0.7500 0.3427; neighbours 12 O at 2.51–3.25 Å
S ×4 at 0.9365 0.2500 0.3156; neighbours 4 O at 1.46–1.48 Å
O ×8 at 0.0786 0.9757 0.8110; neighbours 1 S at 1.48 Å, 3 Sr at 2.63–2.79 Å
O ×4 at 0.5939 0.2500 0.0902; neighbours 1 S at 1.46 Å, 3 Sr at 2.51–3.25 Å
O ×4 at 0.3037 0.2500 0.0421; neighbours 1 S at 1.47 Å, 3 Sr at 2.63–2.95 Å
Volume 75.3 Å³ per formula unit, formation energy -2.547 eV/atom

### Sr2SO
Space group P4/mmm (No. 123), 4 atoms in the conventional cell
Cell: a = 3.997 Å, c = 5.659 Å
Sr ×1 at 0.0000 0.0000 0.0000; neighbours 4 O at 2.83 Å, 2 S at 2.83 Å
Sr ×1 at 0.5000 0.5000 0.5000; neighbours 4 S at 2.83 Å, 2 O at 2.83 Å
S ×1 at 0.0000 0.0000 0.5000; neighbours 6 Sr at 2.83 Å
O ×1 at 0.5000 0.5000 0.0000; neighbours 6 Sr at 2.83 Å
Volume 90.4 Å³ per formula unit, formation energy -2.524 eV/atom

### SrSO4
Space group F-43m (No. 216), 24 atoms in the conventional cell
Cell: a = 7.080 Å
Sr ×4 at 0.0000 0.5000 0.0000; neighbours 12 O at 2.95 Å
S ×4 at 0.5000 0.5000 0.0000; neighbours 4 O at 1.47 Å
O ×16 at 0.6198 0.8802 0.3802; neighbours 1 S at 1.47 Å, 3 Sr at 2.95 Å
Volume 88.7 Å³ per formula unit, formation energy -2.285 eV/atom